# Lowest-energy products of mixtures of solids, 0 K (calculated)

Zr3N4 + Eu -> EuN + 3 ZrN
Formation energies (kJ/mol): Zr3N4 -1137.0; Eu 0.0; EuN -237.2; ZrN -364.2.
ΔE = 1×(-237.2) + 3×(-364.2) − 1×(-1137.0) − 1×(0.0) ≈ -193 ± 60 kJ/mol

PtO2 + RuO2: no products of lower energy found

OsCl4 + TmCl3: no products of lower energy found

EuTe + MgTe: no products of lower energy found

3 MnTe + 2 Sc -> 3 Mn + Sc2Te3
Formation energies (kJ/mol): MnTe -114; Sc 0; Mn 0; Sc2Te3 -690.
ΔE = 3×(0) + 1×(-690) − 3×(-114) − 2×(0) = -348 ± 30 kJ/mol

TlBr3 + Ac -> Tl + AcBr3
Formation energies (kJ/mol): TlBr3 -202; Ac 0; Tl 0; AcBr3 -920.
ΔE = 1×(0) + 1×(-920) − 1×(-202) − 1×(0) = -718 ± 10 kJ/mol

ThS2 + Rh: no products of lower energy found

3 MnF2 + 2 Nd -> 3 Mn + 2 NdF3
Formation energies (kJ/mol): MnF2 -865; Nd 0; Mn 0; NdF3 -1699.
ΔE = 3×(0) + 2×(-1699) − 3×(-865) − 2×(0) = -803 ± 20 kJ/mol

GeS + 2 Cs -> Ge + Cs2S
Formation energies (kJ/mol): GeS -59; Cs 0; Ge 0; Cs2S -361.
ΔE = 1×(0) + 1×(-361) − 1×(-59) − 2×(0) = -302 ± 13 kJ/mol

TiTe2 + HgTe: no products of lower energy found

---

Zr3N4 + LaN: no products of lower energy found
4 PrI3 + Th ⟶ 2 Pr2I5 + ThI2   -144 ± 30 kJ/mol